Crystal structure (calculated, ±0.05 eV per atom)

### Mg14TiCr
Space group P-6m2 (No. 187), 16 atoms in the conventional cell
Cell: a = 6.307 Å, c = 10.035 Å
Mg ×3 at 0.6715 0.8357 0.0000
Mg ×3 at 0.6664 0.8332 0.5000
Mg ×6 at 0.8277 0.1723 0.2499
Mg ×2 at 0.3333 0.6667 0.2459
Ti ×1 at 0.6667 0.3333 0.0000
Cr ×1 at 0.6667 0.3333 0.5000
Volume 345.7 Å³ per formula unit, formation energy 1.72 eV per formula unit